Relaxed crystal structure (computed, from a machine-learned potential, ±0.05 eV/atom)

Er5Au2Sb
Space group I4/mcm (No. 140), 32 atoms in the conventional cell
Cell: a = 7.861 Å, c = 12.912 Å
Er ×4 at 0.5000 0.5000 0.5000
Er ×16 at 0.1563 0.6563 0.3563
Sb ×4 at 0.5000 0.5000 0.2500
Au ×8 at 0.1368 0.6368 0.0000
Volume 199.5 Å³ per formula unit, formation energy -0.826 eV/atom
Same arrangement of atoms: Ho5Au2Sb, Lu5Ni2Bi, Lu5Ni2Sb, Er5Au2Bi